## Polymorphs of LiVOF2 (computed, ±3 kJ/mol)

a) Cc, 53.3 Å³ per formula unit, relative energy 0.0 kJ/mol; a = 9.538 Å, b = 8.722 Å, c = 5.184 Å, β = 98.9 °
   Li: 3 F at 1.85–1.87 Å, 1 O at 1.92–1.93 Å
   V: 2 to 4 O at 1.94–2.01 Å, 2 to 4 F at 1.95–2.05 Å
   O: 1 Li at 1.92–1.93 Å, 3 V at 1.94–2.01 Å
   F: 1 to 2 Li at 1.85–1.87 Å, 1 to 2 V at 1.95–2.05 Å
b) P1, 54.0 Å³ per formula unit, relative energy 23.6 kJ/mol; a = 5.247 Å, b = 8.729 Å, c = 9.535 Å, α = 89.9 °, β = 81.7 °, γ = 89.9 °
   Li: 2 to 4 F at 1.80–1.95 Å, 0 to 2 O at 1.89–1.96 Å
   V: 1 to 4 O at 1.82–2.08 Å, 2 to 5 F at 1.89–2.25 Å, 0 to 1 V at 2.82 Å
   O: 2 to 3 V at 1.82–2.08 Å, 1 Li at 1.89–1.96 Å
   F: 1 to 2 Li at 1.80–1.95 Å, 1 to 3 V at 1.89–2.25 Å
c) Pc, 51.2 Å³ per formula unit, relative energy 25.1 kJ/mol; a = 8.600 Å, b = 5.154 Å, c = 12.298 Å, β = 131.2 °
   Li: 3 to 4 F at 1.80–2.14 Å, 0 to 2 O at 1.89–2.23 Å
   V: 1 to 4 O at 1.80–2.05 Å, 2 to 5 F at 1.91–2.43 Å, 0 to 2 V at 2.76–2.85 Å
   O: 2 to 3 V at 1.80–2.05 Å, 0 to 2 Li at 1.89–2.23 Å
   F: 0 to 3 Li at 1.80–2.14 Å, 1 to 3 V at 1.91–2.43 Å
d) P1, 57.3 Å³ per formula unit, relative energy 39.2 kJ/mol; a = 5.320 Å, b = 8.752 Å, c = 9.841 Å, α = 90.6 °, β = 90.4 °, γ = 90.4 °
   Li: 2 to 4 F at 1.78–1.97 Å, 0 to 2 O at 1.90–1.98 Å
   V: 2 to 4 O at 1.82–2.05 Å, 2 to 4 F at 1.93–2.20 Å
   O: 1 Li at 1.90–1.98 Å, 2 to 3 V at 1.82–2.05 Å
   F: 1 to 2 Li at 1.78–1.97 Å, 1 to 3 V at 1.93–2.20 Å
e) P1, 49.4 Å³ per formula unit, relative energy 34.5 kJ/mol; a = 5.498 Å, b = 5.509 Å, c = 22.552 Å, α = 90.0 °, β = 90.1 °, γ = 119.8 °
   Li: 3 to 5 F at 1.84–2.00 Å, 0 to 2 O at 2.02–2.05 Å
   V: 3 O at 1.90–2.10 Å, 4 F at 2.01–2.26 Å
   O: 3 V at 1.90–2.10 Å, 1 Li at 2.02–2.05 Å
   F: 1 to 3 Li at 1.84–2.00 Å, 1 to 3 V at 2.01–2.26 Å
f) P-1, 53.3 Å³ per formula unit, relative energy 0.1 kJ/mol; a = 5.194 Å, b = 6.445 Å, c = 6.471 Å, α = 84.9 °, β = 83.2 °, γ = 83.7 °
   Li: 3 F at 1.85–1.87 Å, 1 O at 1.92 Å
   V: 2 to 4 O at 1.94–2.01 Å, 2 to 4 F at 1.95–2.04 Å
   O: 1 Li at 1.92 Å, 3 V at 1.94–2.01 Å
   F: 1 to 2 Li at 1.85–1.87 Å, 1 to 2 V at 1.95–2.04 Å

## Polymorphs of LiVOF3 (±0.9 kcal/mol)

a) C2, 64.5 Å³ per formula unit, energy above the lowest 1.5 kcal/mol
   Li: 4 F at 1.89–1.94 Å
   V: 2 O at 1.63–2.03 Å, 4 F at 1.91–2.00 Å
   O: 2 V at 1.63–2.03 Å
   F: 0 to 2 Li at 1.89–1.94 Å, 1 to 2 V at 1.91–2.00 Å

b) P2_12_12_1, 63.3 Å³ per formula unit, energy above the lowest 1.5 kcal/mol
   Li: 5 F at 1.88–2.17 Å, 1 O at 2.45 Å
   V: 2 O at 1.64–2.00 Å, 4 F at 1.87–2.07 Å
   O: 2 V at 1.64–2.00 Å, 1 Li at 2.45 Å
   F: 1 to 2 V at 1.87–2.07 Å, 1 to 2 Li at 1.88–2.17 Å

c) Pna2_1, 63.1 Å³ per formula unit, energy above the lowest 0.0 kcal/mol
   Li: 5 F at 1.95–2.06 Å, 1 O at 2.18 Å
   V: 2 O at 1.61–2.24 Å, 4 F at 1.88–1.97 Å
   O: 2 V at 1.61–2.24 Å, 1 Li at 2.18 Å
   F: 1 to 2 V at 1.88–1.97 Å, 1 to 2 Li at 1.95–2.06 Å

d) P1, 72.0 Å³ per formula unit, energy above the lowest 10.8 kcal/mol
   Li: 3 to 4 F at 1.79–2.00 Å, 0 to 2 O at 2.35–2.42 Å
   V: 2 O at 1.65–2.18 Å, 4 F at 1.82–2.03 Å, 1 V at 2.87 Å
   O: 2 V at 1.65–2.18 Å, 1 Li at 2.35–2.42 Å
   F: 0 to 2 Li at 1.79–2.00 Å, 1 to 2 V at 1.82–2.03 Å

## Polymorphs of LiVP2O7 (±1.7 kcal/mol)

a) Cc, 114.5 Å³ per formula unit, relative energy 10.5 kcal/mol; a = 6.406 Å, b = 8.208 Å, c = 8.933 Å, β = 102.8 °
   Li: 5 O at 2.03–2.18 Å
   V: 6 O at 1.94–2.20 Å
   P: 4 O at 1.51–1.58 Å
   O: 1 to 2 P at 1.51–1.58 Å, 0 to 1 V at 1.94–2.20 Å, 0 to 1 Li at 2.03–2.18 Å

b) P2_1/c, 120.6 Å³ per formula unit, relative energy 6.1 kcal/mol; a = 8.203 Å, b = 4.959 Å, c = 13.236 Å, β = 116.4 °
   Li: 5 O at 2.09–2.42 Å
   V: 6 O at 1.92–2.10 Å
   P: 4 O at 1.49–1.60 Å
   O: 1 to 2 P at 1.49–1.60 Å, 0 to 1 V at 1.92–2.10 Å, 0 to 2 Li at 2.09–2.42 Å

c) P-1, 126.4 Å³ per formula unit, relative energy 24.1 kcal/mol; a = 5.691 Å, b = 7.043 Å, c = 7.068 Å, α = 75.5 °, β = 67.1 °, γ = 84.4 °
   Li: 4 O at 1.82–2.05 Å
   V: 6 O at 1.90–2.31 Å
   P: 4 O at 1.47–1.62 Å
   O: 1 to 2 P at 1.47–1.62 Å, 0 to 2 V at 1.90–2.31 Å, 0 to 2 Li at 1.82–2.05 Å

d) P2_1, 127.5 Å³ per formula unit, relative energy 0.0 kcal/mol; a = 4.790 Å, b = 8.096 Å, c = 6.954 Å, β = 109.0 °
   Li: 4 O at 1.95–2.03 Å
   V: 6 O at 1.95–2.04 Å
   P: 4 O at 1.51–1.61 Å
   O: 1 to 2 P at 1.51–1.61 Å, 0 to 1 Li at 1.95–2.03 Å, 0 to 1 V at 1.95–2.04 Å

## Polymorphs of LiVP2O8 (±1.9 kcal/mol)

A) P2_1/c, 138.2 Å³ per formula unit, energy above the lowest 21.7 kcal/mol; a = 4.760 Å, b = 16.500 Å, c = 8.056 Å, β = 119.1 °
   Li: 4 O at 1.80–2.05 Å
   V: 6 O at 1.76–2.06 Å
   P: 4 O at 1.46–1.60 Å
   O: 1 P at 1.46–1.60 Å, 0 to 1 V at 1.76–2.06 Å, 0 to 1 Li at 1.80–2.05 Å

B) P1, 141.6 Å³ per formula unit, energy above the lowest 22.3 kcal/mol; a = 7.172 Å, b = 8.235 Å, c = 8.280 Å, α = 119.7 °, β = 90.9 °, γ = 90.2 °
   Li: 4 to 6 O at 1.87–2.46 Å
   V: 6 O at 1.73–2.03 Å
   P: 4 O at 1.46–1.63 Å
   O: 1 P at 1.46–1.63 Å, 0 to 1 V at 1.73–2.03 Å, 0 to 2 Li at 1.87–2.46 Å

C) Pmc2_1, 126.5 Å³ per formula unit, energy above the lowest 34.2 kcal/mol; a = 5.615 Å, b = 4.770 Å, c = 9.447 Å
   Li: 4 O at 1.83–1.99 Å
   V: 6 O at 1.80–2.00 Å
   P: 4 O at 1.47–1.63 Å
   O: 1 P at 1.47–1.63 Å, 0 to 1 V at 1.80–2.00 Å, 0 to 1 Li at 1.83–1.99 Å

D) Pc, 133.0 Å³ per formula unit, energy above the lowest 25.6 kcal/mol; a = 4.871 Å, b = 7.982 Å, c = 7.828 Å, β = 119.1 °
   Li: 4 O at 1.76–2.02 Å
   V: 6 O at 1.72–2.01 Å
   P: 4 O at 1.46–1.66 Å
   O: 1 P at 1.46–1.66 Å, 0 to 1 V at 1.72–2.01 Å, 0 to 1 Li at 1.76–2.02 Å

E) Pmn2_1, 133.8 Å³ per formula unit, energy above the lowest 29.4 kcal/mol; a = 5.106 Å, b = 7.865 Å, c = 6.664 Å
   Li: 4 O at 1.71–1.94 Å
   V: 6 O at 1.77–2.00 Å
   P: 4 O at 1.46–1.62 Å
   O: 1 P at 1.46–1.62 Å, 0 to 1 V at 1.77–2.00 Å, 0 to 1 Li at 1.71–1.94 Å

F) P2_1/c, 150.3 Å³ per formula unit, energy above the lowest 0.0 kcal/mol; a = 7.510 Å, b = 13.218 Å, c = 6.165 Å, β = 100.7 °
   Li: 3 O at 1.85–2.03 Å
   V: 6 O at 1.60–2.13 Å
   P: 4 O at 1.49–1.61 Å
   O: 0 to 2 P at 1.49–1.61 Å, 0 to 1 V at 1.60–2.13 Å, 0 to 2 Li at 1.85–2.03 Å

G) C2/c, 131.8 Å³ per formula unit, energy above the lowest 21.8 kcal/mol; a = 8.683 Å, b = 4.574 Å, c = 13.346 Å, β = 96.1 °
   Li: 4 O at 1.97–2.13 Å
   V: 6 O at 1.80–1.96 Å
   P: 4 O at 1.47–1.57 Å
   O: 1 P at 1.47–1.57 Å, 0 to 1 V at 1.80–1.96 Å, 0 to 1 Li at 1.97–2.13 Å

H) Cm, 150.0 Å³ per formula unit, energy above the lowest 20.1 kcal/mol; a = 7.961 Å, b = 5.110 Å, c = 7.517 Å, β = 101.2 °
   Li: 4 O at 1.81–2.10 Å
   V: 6 O at 1.73–2.00 Å
   P: 4 O at 1.46–1.64 Å
   O: 1 P at 1.46–1.64 Å, 0 to 1 Li at 1.81–2.10 Å, 0 to 1 V at 1.73–2.00 Å